## Lowest-energy products of mixtures of solids, 0 K (computed, machine-learned potential)

KF + PbF2: no products of lower energy found

3 ThSe2 + 4 Tb = Th + 4 TbSe + 2 ThSe
Formation energies (eV): ThSe2 -6.065; Tb 0.000; Th 0.000; TbSe -4.112; ThSe -3.463.
ΔE = 1×(0.000) + 4×(-4.112) + 2×(-3.463) − 3×(-6.065) − 4×(0.000) ≈ -5.18 ± 0.5 eV


## Polymorphs of KPF6 (±7 meV/atom)

1) R-3, 101.3 Å³ per formula unit, relative energy 0 meV/atom
   K: 12 F at 2.82–2.87 Å
   P: 6 F at 1.60 Å
   F: 1 P at 1.60 Å, 2 K at 2.82–2.87 Å
2) Pa-3, 106.1 Å³ per formula unit, relative energy 12 meV/atom
   K: 12 F at 2.81–3.08 Å
   P: 6 F at 1.60 Å
   F: 1 P at 1.60 Å, 2 K at 2.81–3.08 Å
3) R-3m, 106.4 Å³ per formula unit, relative energy 15 meV/atom
   K: 12 F at 2.93 Å
   P: 6 F at 1.60 Å
   F: 1 P at 1.60 Å, 2 K at 2.93 Å